## Polymorphs of RhCuZn2 (computed, ±3 kJ/mol)

a) Fm-3m, 52.1 Å³ per formula unit, relative energy 2.8 kJ/mol; a = 5.929 Å
   Zn (0.250, 0.250, 0.250): 4 Rh at 2.57 Å, 4 Cu at 2.57 Å, 6 Zn at 2.96 Å
   Cu (0.500, 0.000, 0.000): 8 Zn at 2.57 Å, 6 Rh at 2.96 Å
   Rh (0.000, 0.000, 0.000): 8 Zn at 2.57 Å, 6 Cu at 2.96 Å

b) I4/mmm, 52.1 Å³ per formula unit, relative energy 0.0 kJ/mol; a = 3.940 Å, c = 6.710 Å
   Zn (0.500, 0.000, 0.250): 4 Cu at 2.59 Å, 4 Rh at 2.59 Å, 4 Zn at 2.79 Å
   Cu (0.000, 0.000, 0.000): 8 Zn at 2.59 Å, 6 Rh at 2.79–3.36 Å
   Rh (0.500, 0.500, 0.000): 8 Zn at 2.59 Å, 6 Cu at 2.79–3.36 Å


## Polymorphs of RhF3 (±7 meV/atom)

a) R-3c, 45.5 Å³ per formula unit, energy above the lowest 0 meV/atom; a = 4.840 Å, c = 13.456 Å
   Rh (0.333, 0.667, 0.167): 6 F at 1.96 Å
   F (0.332, 0.999, 0.083): 2 Rh at 1.96 Å

b) P321, 54.1 Å³ per formula unit, energy above the lowest 161 meV/atom; a = 5.186 Å, c = 6.971 Å
   Rh (0.667, 0.333, 0.340): 6 F at 1.95 Å
   Rh (0.000, 0.000, 0.000): 6 F at 1.98 Å
   F (0.670, 0.924, 0.824): 2 Rh at 1.95–1.98 Å
   F (0.615, 0.615, 0.500): 2 Rh at 1.96 Å


## Polymorphs of RhF6

A) Pnma, 93.5 Å³ per formula unit, relative energy 0 meV/atom
   Rh: 6 F at 1.82 Å
   F: 1 Rh at 1.82 Å
B) P1, 101.8 Å³ per formula unit, relative energy 83 meV/atom
   Rh: 6 F at 1.84–1.96 Å
   F: 0 to 2 Rh at 1.84–1.96 Å
C) Im-3m, 118.5 Å³ per formula unit, relative energy 30 meV/atom
   Rh: 6 F at 1.82 Å
   F: 1 Rh at 1.82 Å


## Polymorphs of RhGe (±1.3 kJ/mol)

A) P2_13, 28.3 Å³ per formula unit, energy above the lowest 7.8 kJ/mol
   Ge: 7 Rh at 2.46–2.76 Å
   Rh: 7 Ge at 2.46–2.76 Å, 6 Rh at 2.96 Å
B) Pnma, 29.5 Å³ per formula unit, energy above the lowest 0.0 kJ/mol
   Ge: 6 Rh at 2.45–2.55 Å, 2 Ge at 2.83 Å
   Rh: 6 Ge at 2.45–2.55 Å, 6 Rh at 2.89–3.24 Å


## Polymorphs of RhHg3 (±7 meV/atom)

A) P6_3/mmc, 72.2 Å³ per formula unit, energy above the lowest 4 meV/atom
   Hg: 8 Hg at 2.87–3.00 Å, 4 Rh at 2.93 Å
   Rh: 12 Hg at 2.93 Å

B) I4/mmm, 72.7 Å³ per formula unit, energy above the lowest 0 meV/atom
   Hg: 8 Hg at 2.87–3.00 Å, 4 Rh at 3.00 Å
   Hg: 4 Rh at 2.87 Å, 8 Hg at 3.00 Å
   Rh: 12 Hg at 2.87–3.00 Å


## Polymorphs of RhN7ClO6 (±2 kcal/mol)

1) P1, 250.4 Å³ per formula unit, relative energy 0.0 kcal/mol
   Rh: 3 N at 1.70–2.03 Å, 2 O at 2.25 Å
   N: 0 to 1 Rh at 1.70–2.03 Å, 0 to 1 Cl at 1.64 Å, 0 to 3 O at 1.12–1.28 Å
   Cl: 1 N at 1.64 Å
   O: 1 N at 1.12–1.28 Å, 0 to 1 Rh at 2.25 Å
2) P1, 251.6 Å³ per formula unit, relative energy 0.0 kcal/mol
   Rh: 3 N at 1.70–2.03 Å, 2 O at 2.25 Å
   N: 0 to 3 O at 1.12–1.28 Å, 0 to 1 Rh at 1.70–2.03 Å, 0 to 1 Cl at 1.64 Å
   Cl: 1 N at 1.64 Å
   O: 1 N at 1.12–1.28 Å, 0 to 1 Rh at 2.25 Å